Relaxed crystal structure (computed, ±3 kJ/mol per atom)

### Li8Mn2O9
Space group P-1 (No. 2), 76 atoms in the conventional cell
Cell: a = 5.717 Å, b = 8.519 Å, c = 14.508 Å, α = 86.93 °, β = 78.67 °, γ = 70.67 °
Li ×2 at 0.8903 0.8725 0.0374; neighbours 5 O at 1.95–2.08 Å
Li ×2 at 0.1681 0.3759 0.0554; neighbours 6 O at 1.92–2.28 Å
Li ×2 at 0.6607 0.3801 0.0456; neighbours 6 O at 1.96–2.18 Å
Li ×2 at 0.4377 0.8763 0.0487; neighbours 5 O at 1.92–2.10 Å
Li ×2 at 0.2588 0.5863 0.1583; neighbours 5 O at 1.90–2.10 Å
Li ×2 at 0.9714 0.1624 0.1465; neighbours 5 O at 1.89–2.30 Å
Li ×2 at 0.5903 0.3751 0.2404; neighbours 5 O at 1.94–2.09 Å
Li ×2 at 0.0388 0.3741 0.2401; neighbours 5 O at 1.93–2.09 Å
Li ×2 at 0.7792 0.8767 0.2583; neighbours 5 O at 1.91–2.09 Å
Li ×2 at 0.3334 0.8766 0.2587; neighbours 5 O at 1.95–2.09 Å
Li ×2 at 0.1271 0.6648 0.3397; neighbours 5 O at 1.90–2.09 Å
Li ×2 at 0.4133 0.0883 0.3552; neighbours 5 O at 1.90–2.37 Å
Li ×2 at 0.4947 0.3715 0.4523; neighbours 5 O at 1.92–2.21 Å
Li ×2 at 0.7250 0.8775 0.4451; neighbours 6 O at 1.93–2.41 Å
Li ×2 at 0.9320 0.3805 0.4671; neighbours 5 O at 1.96–2.07 Å
Li ×2 at 0.7791 0.1324 0.5534; neighbours 6 O at 1.91–2.15 Å
Mn ×2 at 0.5217 0.1264 0.1365; neighbours 6 O at 1.72–2.60 Å
Mn ×2 at 0.7411 0.6259 0.1407; neighbours 6 O at 1.75–2.04 Å
Mn ×2 at 0.9161 0.1259 0.3629; neighbours 6 O at 1.71–2.65 Å
Mn ×2 at 0.6447 0.6228 0.3575; neighbours 6 O at 1.76–2.01 Å
O ×2 at 0.7818 0.1198 0.0523; neighbours 1 Mn at 1.72 Å, 5 Li at 2.00–2.10 Å
O ×2 at 0.2991 0.1169 0.0680; neighbours 1 Mn at 1.79 Å, 5 Li at 1.92–2.09 Å
O ×2 at 0.0185 0.6371 0.0679; neighbours 1 Mn at 1.75 Å, 5 Li at 1.95–2.28 Å
O ×2 at 0.5369 0.6339 0.0635; neighbours 1 Mn at 1.75 Å, 5 Li at 1.96–2.15 Å
O ×2 at 0.3789 0.3503 0.1481; neighbours 1 Mn at 1.81 Å, 5 Li at 1.90–2.09 Å
O ×2 at 0.8531 0.4002 0.1393; neighbours 1 Mn at 1.81 Å, 5 Li at 1.92–1.96 Å
O ×2 at 0.6153 0.8794 0.1477; neighbours 4 Li at 1.92–2.05 Å, 2 Mn at 2.00–2.04 Å
O ×2 at 0.6233 0.1254 0.2423; neighbours 2 Mn at 1.74–2.65 Å, 4 Li at 1.91–2.30 Å
O ×2 at 0.1174 0.1274 0.2555; neighbours 2 Mn at 1.75–2.60 Å, 4 Li at 1.89–2.37 Å
O ×2 at 0.9113 0.6243 0.2508; neighbours 2 Mn at 1.95–2.02 Å, 4 Li at 2.02–2.10 Å
O ×2 at 0.4744 0.6253 0.2484; neighbours 2 Mn at 1.96–2.01 Å, 4 Li at 2.01–2.09 Å
O ×2 at 0.0056 0.9014 0.3495; neighbours 1 Mn at 1.82 Å, 5 Li at 1.90–2.09 Å
O ×2 at 0.7743 0.3726 0.3518; neighbours 4 Li at 1.94–2.09 Å, 2 Mn at 2.00–2.01 Å
O ×2 at 0.5248 0.8493 0.3590; neighbours 1 Mn at 1.82 Å, 5 Li at 1.91–1.95 Å
O ×2 at 0.6187 0.1347 0.4310; neighbours 1 Mn at 1.77 Å, 5 Li at 1.90–2.41 Å
O ×2 at 0.3622 0.6104 0.4309; neighbours 1 Mn at 1.78 Å, 5 Li at 1.95–2.08 Å
O ×2 at 0.0890 0.1333 0.4449; neighbours 1 Mn at 1.71 Å, 5 Li at 1.98–2.14 Å
O ×2 at 0.8390 0.6179 0.4387; neighbours 1 Mn at 1.76 Å, 5 Li at 1.96–2.21 Å
Volume 163.4 Å³ per formula unit, formation energy −3586 kJ/mol


Relaxed crystal structures (±0.05 eV/atom)

### K2BrCl6F
Space group Fm-3m (No. 225), 40 atoms in the conventional cell
Cell: a = 9.857 Å
K ×8 at 0.2500 0.7500 0.2500; neighbours 12 Cl at 3.49 Å
Br ×4 at 0.5000 0.5000 0.5000; neighbours 6 Cl at 2.41 Å
Cl ×24 at 0.2551 0.5000 0.5000; neighbours 1 Br at 2.41 Å, 4 K at 3.49 Å
F ×4 at 0.0000 0.0000 0.0000
Volume 239.4 Å³ per formula unit, formation energy -0.801 eV/atom

### Cu2P2O7
Space group C2/c (No. 15), 44 atoms in the conventional cell
Cell: a = 6.948 Å, b = 8.087 Å, c = 9.174 Å, β = 110.10 °
Cu ×8 at 0.9745 0.3137 0.5092; neighbours 5 O at 1.91–2.26 Å
P ×8 at 0.6943 0.5118 0.2068; neighbours 4 O at 1.49–1.59 Å
O ×8 at 0.6640 0.3518 0.1207; neighbours 1 P at 1.49 Å, 1 Cu at 1.91 Å
O ×8 at 0.7260 0.6571 0.1135; neighbours 1 P at 1.51 Å, 2 Cu at 1.93–2.26 Å
O ×4 at 0.0000 0.9379 0.7500; neighbours 2 P at 1.59 Å
O ×8 at 0.8725 0.4992 0.8626; neighbours 1 P at 1.54 Å, 2 Cu at 1.98 Å
Volume 121.0 Å³ per formula unit, formation energy -1.962 eV/atom

### Ho2CuSb3
Space group P1 (No. 1), 6 atoms in the conventional cell
Cell: a = 3.393 Å, b = 3.897 Å, c = 11.726 Å, α = 83.19 °, β = 85.72 °, γ = 78.35 °
Ho ×1 at 0.1779 0.1607 0.8156; neighbours 8 Sb at 3.03–3.87 Å, 1 Cu at 3.12 Å, 7 Ho at 3.39–4.62 Å
Ho ×1 at 0.9134 0.9324 0.1658; neighbours 8 Sb at 3.01–3.82 Å, 7 Ho at 3.39–4.62 Å
Cu ×1 at 0.3001 0.2907 0.5490; neighbours 5 Sb at 2.52–3.34 Å, 1 Ho at 3.12 Å
Sb ×1 at 0.3559 0.3588 0.3321; neighbours 1 Cu at 2.52 Å, 4 Ho at 3.01–3.54 Å
Sb ×1 at 0.7128 0.7148 0.6459; neighbours 4 Cu at 2.58–3.34 Å, 4 Ho at 3.03–3.46 Å
Sb ×1 at 0.5400 0.5427 0.9916; neighbours 8 Ho at 3.07–3.87 Å
Volume 150.6 Å³ per formula unit, formation energy -0.610 eV/atom

### La2Nb2N2O5
Space group P1 (No. 1), 44 atoms in the conventional cell
Cell: a = 5.619 Å, b = 8.021 Å, c = 13.460 Å, α = 81.47 °, β = 89.90 °, γ = 89.78 °
La ×1 at 0.6693 0.8608 0.5729; neighbours 4 O at 2.42–2.60 Å, 3 N at 2.46–2.63 Å
La ×1 at 0.2577 0.7692 0.8996; neighbours 8 O at 2.40–3.27 Å, 3 N at 2.43–2.79 Å
La ×1 at 0.7404 0.7216 0.1178; neighbours 11 O at 2.44–3.27 Å, 1 N at 3.28 Å
La ×1 at 0.2309 0.6604 0.3786; neighbours 8 O at 2.44–2.78 Å
La ×1 at 0.7289 0.3382 0.6168; neighbours 2 N at 2.47 Å, 7 O at 2.51–3.38 Å
La ×1 at 0.2559 0.2790 0.8747; neighbours 5 O at 2.42–2.61 Å, 5 N at 2.52–3.25 Å
La ×1 at 0.7252 0.2214 0.0981; neighbours 5 O at 2.42–2.86 Å, 5 N at 2.51–3.06 Å
La ×1 at 0.1816 0.1415 0.4270; neighbours 4 O at 2.40–2.63 Å, 3 N at 2.41–2.75 Å
Nb ×1 at 0.7427 0.9396 0.3160; neighbours 1 N at 1.90 Å, 5 O at 1.92–2.30 Å
Nb ×1 at 0.2462 0.9778 0.1009; neighbours 2 N at 1.86–2.08 Å, 4 O at 2.00–2.23 Å
Nb ×1 at 0.2238 0.5992 0.6724; neighbours 5 O at 1.85–2.30 Å, 1 N at 1.89 Å
Nb ×1 at 0.7483 0.5078 0.8863; neighbours 1 N at 1.87 Å, 5 O at 1.91–2.22 Å
Nb ×1 at 0.2287 0.4596 0.1183; neighbours 1 N at 1.88 Å, 5 O at 1.93–2.21 Å
Nb ×1 at 0.7181 0.4179 0.3259; neighbours 5 O at 1.83–2.23 Å, 1 N at 2.06 Å
Nb ×1 at 0.7606 0.0282 0.8798; neighbours 3 N at 1.84–2.32 Å, 3 O at 1.89–2.21 Å
Nb ×1 at 0.2175 0.0775 0.6698; neighbours 4 N at 1.86–2.22 Å, 2 O at 2.12–2.42 Å
N ×1 at 0.3055 0.8180 0.6973; neighbours 2 Nb at 1.89–2.12 Å, 2 La at 2.63–2.71 Å
N ×1 at 0.8085 0.2763 0.9127; neighbours 2 Nb at 1.87–2.12 Å, 3 La at 2.51–3.15 Å
N ×1 at 0.4411 0.0334 0.9891; neighbours 2 Nb at 1.86–2.32 Å, 4 La at 2.53–3.28 Å
N ×1 at 0.4477 0.1275 0.5687; neighbours 1 Nb at 1.88 Å, 3 La at 2.41–2.47 Å
N ×1 at 0.1821 0.2276 0.1167; neighbours 2 Nb at 1.88–2.08 Å, 3 La at 2.58–3.25 Å
N ×1 at 0.7929 0.1757 0.3020; neighbours 2 Nb at 1.90–2.06 Å, 2 La at 2.74 Å
N ×1 at 0.0574 0.0243 0.8225; neighbours 2 Nb at 1.84–2.22 Å, 2 La at 2.43–2.52 Å
N ×1 at 0.9580 0.0880 0.5836; neighbours 1 Nb at 1.86 Å, 3 La at 2.44–2.48 Å
O ×1 at 0.4640 0.9080 0.4062; neighbours 1 Nb at 1.97 Å, 3 La at 2.46–2.50 Å
O ×1 at 0.5351 0.9659 0.1897; neighbours 2 Nb at 2.01–2.05 Å, 2 La at 2.47–2.58 Å
O ×1 at 0.6907 0.7759 0.9031; neighbours 2 Nb at 2.04–2.22 Å, 3 La at 2.43–3.19 Å
O ×1 at 0.9506 0.8690 0.4273; neighbours 1 Nb at 1.92 Å, 3 La at 2.45–2.55 Å
O ×1 at 0.9376 0.9690 0.0275; neighbours 2 Nb at 2.00–2.21 Å, 3 La at 2.44–3.09 Å
O ×1 at 0.0111 0.8752 0.2287; neighbours 2 Nb at 2.02–2.23 Å, 2 La at 2.57–2.74 Å
O ×1 at 0.9295 0.6181 0.6103; neighbours 1 Nb at 1.85 Å, 2 La at 2.42–2.51 Å
O ×1 at 0.0538 0.5619 0.8204; neighbours 2 Nb at 1.95–2.19 Å, 2 La at 2.40–2.54 Å
O ×1 at 0.2991 0.7269 0.0907; neighbours 2 Nb at 2.06–2.16 Å, 3 La at 2.51–3.16 Å
O ×1 at 0.6462 0.6656 0.3032; neighbours 2 Nb at 2.00–2.30 Å, 2 La at 2.52–2.54 Å
O ×1 at 0.4270 0.5890 0.5593; neighbours 1 Nb at 1.91 Å, 3 La at 2.60–2.66 Å
O ×1 at 0.4589 0.4768 0.9836; neighbours 2 Nb at 2.08–2.21 Å, 4 La at 2.58–3.27 Å
O ×1 at 0.5357 0.5049 0.7759; neighbours 2 Nb at 1.91–2.30 Å, 3 La at 2.61–3.27 Å
O ×1 at 0.0294 0.5023 0.2287; neighbours 2 Nb at 1.93–2.23 Å, 2 La at 2.68–2.78 Å
O ×1 at 0.9596 0.5297 0.0216; neighbours 2 Nb at 2.02–2.20 Å, 3 La at 2.48–2.88 Å
O ×1 at 0.9270 0.4154 0.4346; neighbours 1 Nb at 1.88 Å, 3 La at 2.63–2.68 Å
O ×1 at 0.1580 0.3273 0.6974; neighbours 2 Nb at 2.12–2.19 Å, 3 La at 2.42–3.38 Å
O ×1 at 0.5509 0.4415 0.1802; neighbours 2 Nb at 1.99–2.16 Å, 2 La at 2.42–2.52 Å
O ×1 at 0.4281 0.3869 0.3885; neighbours 1 Nb at 1.83 Å, 2 La at 2.40–2.44 Å
O ×1 at 0.5536 0.1204 0.7758; neighbours 2 Nb at 1.89–2.42 Å, 2 La at 2.58–2.74 Å
Volume 150.0 Å³ per formula unit, formation energy -2.744 eV/atom